# Crystal structure (computed, ±0.05 eV/atom)

### SiC
Space group Fm-3m (No. 225), 8 atoms in the conventional cell
Cell: a = 4.018 Å
Si ×4 at 0.5000 0.0000 0.5000
C ×4 at 0.0000 0.0000 0.5000
Volume 16.2 Å³ per formula unit, formation energy 0.444 eV/atom
Same arrangement of atoms: RbCl, SnSb, RhH, RbF